Relaxed crystal structures (computed, from a machine-learned potential, ±5 kJ/mol per atom)

### SrMg14Fe
Space group Amm2 (No. 38), 32 atoms in the conventional cell
Cell: a = 10.348 Å, b = 6.307 Å, c = 11.510 Å
Sr ×2; neighbours 2 Fe at 3.18 Å, 14 Mg at 3.26–4.18 Å
Mg ×2; neighbours 12 Mg at 3.15–3.34 Å
Mg ×2; neighbours 12 Mg at 3.11–3.32 Å
Mg ×4; neighbours 1 Fe at 2.88 Å, 8 Mg at 3.07–3.36 Å, 2 Sr at 3.26–3.30 Å
Mg ×4; neighbours 12 Mg at 3.05–3.45 Å
Mg ×8; neighbours 10 Mg at 3.08–3.43 Å, 1 Fe at 3.14 Å, 1 Sr at 3.32 Å
Mg ×4; neighbours 1 Fe at 3.02 Å, 11 Mg at 3.13–3.45 Å, 2 Sr at 4.18 Å
Mg ×4; neighbours 11 Mg at 3.05–3.38 Å, 1 Sr at 3.26 Å
Fe ×2; neighbours 8 Mg at 2.88–3.14 Å, 2 Sr at 3.18 Å
Volume 375.6 Å³ per formula unit, formation energy 182 kJ/mol

### Mg6TiFe
Space group Amm2 (No. 38), 16 atoms in the conventional cell
Cell: a = 4.889 Å, b = 5.963 Å, c = 10.875 Å
Mg ×4; neighbours 8 Mg at 2.97–3.09 Å, 2 Fe at 3.06–3.15 Å, 2 Ti at 3.09–3.12 Å
Mg ×4; neighbours 8 Mg at 2.92–3.29 Å, 2 Fe at 2.99 Å, 2 Ti at 3.02 Å
Mg ×2; neighbours 10 Mg at 2.92–3.29 Å, 2 Fe at 2.94 Å
Mg ×2; neighbours 2 Ti at 2.96 Å, 10 Mg at 2.98–3.18 Å
Ti ×2; neighbours 10 Mg at 2.96–3.12 Å, 2 Fe at 2.98 Å
Fe ×2; neighbours 10 Mg at 2.94–3.15 Å, 2 Ti at 2.98 Å
Volume 158.5 Å³ per formula unit, formation energy 164 kJ/mol

### Mg6TiFe
Space group Amm2 (No. 38), 16 atoms in the conventional cell
Cell: a = 4.795 Å, b = 6.054 Å, c = 10.917 Å
Mg ×4; neighbours 2 Fe at 2.89–3.36 Å, 8 Mg at 2.92–3.13 Å, 2 Ti at 3.04 Å
Mg ×2; neighbours 10 Mg at 2.98–3.12 Å, 2 Fe at 3.03 Å
Mg ×4; neighbours 8 Mg at 2.91–3.18 Å, 2 Ti at 2.93–3.31 Å, 2 Fe at 3.05 Å
Mg ×2; neighbours 10 Mg at 2.98–3.18 Å, 2 Ti at 3.04 Å
Ti ×2; neighbours 2 Fe at 2.74 Å, 10 Mg at 2.93–3.31 Å
Fe ×2; neighbours 2 Ti at 2.74 Å, 10 Mg at 2.89–3.36 Å
Volume 158.5 Å³ per formula unit, formation energy 135 kJ/mol

### Mg14TiFe
Space group Amm2 (No. 38), 32 atoms in the conventional cell
Cell: a = 10.018 Å, b = 6.178 Å, c = 10.955 Å
Mg ×2; neighbours 12 Mg at 3.09–3.18 Å
Mg ×2; neighbours 12 Mg at 3.09–3.19 Å
Mg ×4; neighbours 8 Mg at 2.98–3.15 Å, 2 Ti at 3.10–3.19 Å, 2 Fe at 3.11–3.18 Å
Mg ×4; neighbours 12 Mg at 3.07–3.22 Å
Mg ×8; neighbours 1 Fe at 2.96 Å, 10 Mg at 2.98–3.24 Å, 1 Ti at 2.99 Å
Mg ×4; neighbours 1 Fe at 2.93 Å, 11 Mg at 3.02–3.24 Å
Mg ×4; neighbours 1 Ti at 3.02 Å, 11 Mg at 3.08–3.21 Å
Ti ×2; neighbours 10 Mg at 2.99–3.19 Å, 2 Fe at 3.09 Å
Fe ×2; neighbours 10 Mg at 2.93–3.18 Å, 2 Ti at 3.09 Å
Volume 339.0 Å³ per formula unit, formation energy 159 kJ/mol

### Mg6VFe
Space group Amm2 (No. 38), 16 atoms in the conventional cell
Cell: a = 4.767 Å, b = 5.981 Å, c = 10.832 Å
Mg ×4; neighbours 2 Fe at 2.84–3.35 Å, 8 Mg at 2.88–3.10 Å, 2 V at 3.01 Å
Mg ×2; neighbours 10 Mg at 2.95–3.10 Å, 2 Fe at 3.00 Å
Mg ×4; neighbours 8 Mg at 2.88–3.13 Å, 2 V at 2.89–3.30 Å, 2 Fe at 3.04 Å
Mg ×2; neighbours 10 Mg at 2.95–3.13 Å, 2 V at 3.00 Å
V ×2; neighbours 2 Fe at 2.71 Å, 10 Mg at 2.89–3.30 Å
Fe ×2; neighbours 2 V at 2.71 Å, 10 Mg at 2.84–3.35 Å
Volume 154.4 Å³ per formula unit, formation energy 187 kJ/mol

### Mg6VFe
Space group Amm2 (No. 38), 16 atoms in the conventional cell
Cell: a = 4.873 Å, b = 5.934 Å, c = 10.736 Å
Mg ×4; neighbours 8 Mg at 2.96–3.06 Å, 2 Fe at 3.05–3.08 Å, 2 V at 3.06–3.08 Å
Mg ×4; neighbours 8 Mg at 2.91–3.22 Å, 2 Fe at 2.99 Å, 2 V at 3.00 Å
Mg ×2; neighbours 10 Mg at 2.91–3.22 Å, 2 Fe at 2.92 Å
Mg ×2; neighbours 2 V at 2.93 Å, 10 Mg at 2.96–3.17 Å
V ×2; neighbours 10 Mg at 2.93–3.08 Å, 2 Fe at 2.97 Å
Fe ×2; neighbours 10 Mg at 2.92–3.08 Å, 2 V at 2.97 Å
Volume 155.2 Å³ per formula unit, formation energy 215 kJ/mol